Crystal structure (calculated, from a machine-learned potential, ±0.03 eV per atom)

Ba2La4Ti5O18
Space group R3m (No. 160), 87 atoms in the conventional cell
Cell: a = 5.541 Å, c = 40.065 Å
Ba ×3 at 0.0000 0.0000 0.9131; neighbours 12 O at 2.66–2.87 Å
Ba ×3 at 0.6667 0.3333 0.6957; neighbours 12 O at 2.77 Å
La ×3 at 0.3333 0.6667 0.7548; neighbours 12 O at 2.50–2.88 Å
La ×3 at 0.3333 0.6667 0.8532; neighbours 12 O at 2.50–3.04 Å
La ×3 at 0.0000 0.0000 0.8115; neighbours 12 O at 2.50–2.86 Å
La ×3 at 0.6667 0.3333 0.9696; neighbours 12 O at 2.62–2.85 Å
Ti ×3 at 0.6667 0.3333 0.8812; neighbours 6 O at 1.82–2.15 Å
Ti ×3 at 0.6667 0.3333 0.7839; neighbours 6 O at 1.85–2.08 Å
Ti ×3 at 0.3333 0.6667 0.6667; neighbours 6 O at 1.93–1.97 Å
Ti ×3 at 0.3333 0.6667 0.9413; neighbours 6 O at 1.87–2.04 Å
Ti ×3 at 0.0000 0.0000 0.7244; neighbours 6 O at 1.92–1.98 Å
O ×9 at 0.5014 0.4986 0.9175; neighbours 2 Ti at 1.87–2.15 Å, 2 La at 2.62–3.04 Å, 2 Ba at 2.78 Å
O ×9 at 0.8369 0.1631 0.7519; neighbours 2 Ti at 1.92–2.08 Å, 3 La at 2.77–2.86 Å, 1 Ba at 2.78 Å
O ×9 at 0.1662 0.8338 0.9728; neighbours 2 Ti at 1.93–2.04 Å, 2 Ba at 2.77–2.87 Å, 2 La at 2.77 Å
O ×9 at 0.1662 0.8338 0.6951; neighbours 2 Ti at 1.97 Å, 2 Ba at 2.77 Å, 2 La at 2.85–2.88 Å
O ×9 at 0.8343 0.6686 0.8598; neighbours 1 Ti at 1.82 Å, 3 La at 2.50–2.78 Å, 1 Ba at 2.66 Å
O ×9 at 0.4932 0.9864 0.8040; neighbours 1 Ti at 1.85 Å, 4 La at 2.50–2.79 Å
Volume 355.1 Å³ per formula unit, formation energy -102.68 eV per formula unit